## Polymorphs of ZrH4P2O9 (calculated, from a machine-learned potential, ±2 kcal/mol)

A) P2_1/c, 182.8 Å³ per formula unit, energy above the lowest 147.0 kcal/mol
   Zr: 7 O at 2.07–2.25 Å
   P: 3 to 4 O at 1.50–1.78 Å
   H: 1 O at 0.99–1.02 Å
   O: 0 to 1 P at 1.50–1.78 Å, 0 to 1 Zr at 2.07–2.25 Å, 0 to 3 H at 0.99–1.02 Å, 0 to 1 O at 1.48 Å

B) P2_1/c, 176.5 Å³ per formula unit, energy above the lowest 0.0 kcal/mol
   Zr: 6 O at 2.05–2.09 Å
   P: 4 O at 1.51–1.57 Å
   H: 1 O at 0.97–0.98 Å
   O: 0 to 1 P at 1.51–1.57 Å, 0 to 1 Zr at 2.05–2.09 Å, 0 to 2 H at 0.97–0.98 Å

## Polymorphs of ZrH2 (±1.9 kJ/mol)

1) Fm-3m, 27.0 Å³ per formula unit, energy above the lowest 1.3 kJ/mol
   Zr: 8 H at 2.06 Å
   H: 4 Zr at 2.06 Å
2) I4/mmm, 26.9 Å³ per formula unit, energy above the lowest 0.0 kJ/mol
   Zr: 8 H at 2.06 Å
   H: 4 Zr at 2.06 Å

## Crystal structure (±0.05 eV per atom)

ZrIn
Space group P4/mmm (No. 123), 2 atoms in the conventional cell
Cell: a = 3.115 Å, c = 4.404 Å
Zr ×1 at 0.5000 0.5000 0.0000
In ×1 at 0.0000 0.0000 0.5000
Volume 42.7 Å³ per formula unit, formation energy -0.89 eV per formula unit

## Polymorphs of ZrIn3 (±3 kJ/mol)

A) I4/mmm, 86.3 Å³ per formula unit, energy above the lowest 1.9 kJ/mol
   Zr: 12 In at 3.03–3.27 Å, 4 Zr at 4.28 Å
   In: 8 In at 3.03–3.17 Å, 4 Zr at 3.10 Å
   In: 8 In at 3.03–3.20 Å, 4 Zr at 3.27 Å
   In: 4 Zr at 3.03 Å, 8 In at 3.17–3.20 Å

B) I4/mmm, 86.7 Å³ per formula unit, energy above the lowest 0.0 kJ/mol
   Zr: 12 In at 2.98–3.22 Å, 4 Zr at 4.22 Å
   In: 8 In at 2.98–3.22 Å, 4 Zr at 3.22 Å
   In: 4 Zr at 2.98 Å, 8 In at 3.22 Å

## Polymorphs of Na3InZrSiP2O12 (±3 kcal/mol)

1) Cc, 259.2 Å³ per formula unit, relative energy 1.7 kcal/mol; a = 15.605 Å, b = 9.000 Å, c = 22.145 Å, β = 90.2 °
   Na: 6 to 8 O at 2.33–3.04 Å
   Zr: 6 O at 1.97–2.18 Å
   In: 6 O at 2.05–2.27 Å
   Si: 4 O at 1.60–1.66 Å
   P: 4 O at 1.50–1.55 Å
   O: 0 to 1 P at 1.50–1.55 Å, 0 to 1 In at 2.05–2.27 Å, 0 to 3 Na at 2.33–3.04 Å, 0 to 1 Si at 1.60–1.66 Å, 0 to 1 Zr at 1.97–2.18 Å
2) Cc, 267.7 Å³ per formula unit, relative energy 0.0 kcal/mol; a = 15.425 Å, b = 8.977 Å, c = 9.226 Å, β = 123.0 °
   Na: 5 to 8 O at 2.28–2.99 Å
   Zr: 6 O at 2.00–2.16 Å
   In: 6 O at 2.01–2.19 Å
   Si: 4 O at 1.60–1.64 Å
   P: 4 O at 1.51–1.55 Å
   O: 0 to 1 Si at 1.60–1.64 Å, 0 to 1 In at 2.01–2.19 Å, 1 to 2 Na at 2.28–2.99 Å, 0 to 1 P at 1.51–1.55 Å, 0 to 1 Zr at 2.00–2.16 Å

## Crystal structures (±0.03 eV per atom)

### Na3InZr3Si3S3O24
Space group P1 (No. 1), 111 atoms in the conventional cell
Cell: a = 8.877 Å, b = 8.935 Å, c = 22.648 Å, α = 90.46 °, β = 90.02 °, γ = 119.67 °
Na: neighbours 5 to 7 O at 2.25–2.95 Å
Zr: neighbours 6 O at 1.92–2.31 Å
In: neighbours 5 to 6 O at 2.00–2.29 Å
Si: neighbours 4 O at 1.60–1.65 Å
S: neighbours 4 O at 1.44–1.50 Å
O: neighbours 0 to 1 S at 1.44–1.50 Å, 0 to 1 In at 2.00–2.29 Å, 0 to 1 Si at 1.60–1.65 Å, 0 to 2 Na at 2.25–2.95 Å, 0 to 1 Zr at 1.92–2.31 Å
Volume 520.2 Å³ per formula unit, formation energy −96.20 eV per formula unit

### Na14In4Zr4Si9S3O48
Space group P1 (No. 1), 246 atoms in the conventional cell
Cell: a = 9.103 Å, b = 15.755 Å, c = 22.087 Å, α = 89.40 °, β = 89.57 °, γ = 89.96 °
Na: neighbours 5 to 8 O at 2.28–3.03 Å
Zr: neighbours 6 O at 1.91–2.36 Å
In: neighbours 6 O at 2.02–2.66 Å
Si: neighbours 4 O at 1.59–1.66 Å
S: neighbours 4 O at 1.45–1.49 Å
O: neighbours 0 to 1 Si at 1.59–1.66 Å, 0 to 1 In at 2.02–2.66 Å, 0 to 3 Na at 2.28–3.03 Å, 0 to 1 S at 1.45–1.49 Å, 0 to 1 Zr at 1.91–2.36 Å
Volume 1055.8 Å³ per formula unit, formation energy −216.31 eV per formula unit